Crystal structures (calculated, machine-learned potential, ±0.05 eV/atom)

### CaDyAl4
Space group F-43m (No. 216), 24 atoms in the conventional cell
Cell: a = 7.893 Å
Ca ×4 at 0.7500 0.7500 0.2500
Dy ×4 at 0.0000 0.0000 0.0000
Al ×16 at 0.8747 0.8747 0.6253
Volume 122.9 Å³ per formula unit, formation energy -0.427 eV/atom
Same arrangement of atoms: Be4NiGe, PrPt4In, GdYAl4, ZrNi4Zn

### Na3Ca2Ta2P5SO24
Space group P1 (No. 1), 111 atoms in the conventional cell
Cell: a = 8.779 Å, b = 8.790 Å, c = 22.584 Å, α = 89.58 °, β = 89.80 °, γ = 60.64 °
Na: neighbours 5 to 8 O at 2.16–3.05 Å
Ca: neighbours 6 O at 2.12–2.41 Å
Ta: neighbours 6 O at 1.90–2.12 Å
P: neighbours 4 O at 1.46–1.63 Å
S: neighbours 4 O at 1.42–1.53 Å
O: neighbours 0 to 1 P at 1.46–1.63 Å, 0 to 1 Ta at 1.90–2.12 Å, 0 to 2 Na at 2.16–3.05 Å, 0 to 1 S at 1.42–1.53 Å, 0 to 1 Ca at 2.12–2.41 Å
Volume 506.3 Å³ per formula unit, formation energy -2.660 eV/atom

### CrB6C6P2H34
Space group Pbca (No. 61), 392 atoms in the conventional cell
Cell: a = 13.439 Å, b = 16.721 Å, c = 15.885 Å
Cr ×8 at 0.1581 0.1072 0.8212
B ×8 at 0.1182 0.2494 0.8530
B ×8 at 0.0283 0.1893 0.9058
B ×8 at 0.9877 0.2668 0.8351
B ×8 at 0.1180 0.0856 0.6713
B ×8 at 0.2493 0.0995 0.6770
B ×8 at 0.1759 0.1645 0.6110
P ×8 at 0.2866 0.1110 0.9323
P ×8 at 0.1225 0.9647 0.8421
H ×8 at 0.1706 0.2171 0.7990
H ×8 at 0.1657 0.2878 0.9018
H ×8 at 0.0804 0.2996 0.8040
H ×8 at 0.0227 0.1195 0.8834
H ×8 at 0.0352 0.1984 0.9802
H ×8 at 0.9404 0.2103 0.8885
H ×8 at 0.9535 0.2460 0.7690
H ×8 at 0.9549 0.3271 0.8650
H ×8 at 0.0664 0.1052 0.7328
H ×8 at 0.0983 0.0200 0.6462
H ×8 at 0.0765 0.1316 0.6201
H ×8 at 0.2819 0.1227 0.7444
H ×8 at 0.2928 0.0429 0.6492
H ×8 at 0.2776 0.1576 0.6322
H ×8 at 0.1819 0.1561 0.5364
H ×8 at 0.1597 0.2306 0.6363
H ×8 at 0.4244 0.1975 0.9695
H ×8 at 0.3990 0.1995 0.8593
H ×8 at 0.3201 0.2516 0.9302
H ×8 at 0.3081 0.1260 0.0820
H ×8 at 0.1924 0.1658 0.0470
H ×8 at 0.2078 0.0606 0.0581
H ×8 at 0.4339 0.0420 0.9798
H ×8 at 0.3418 0.9728 0.9473
H ×8 at 0.4121 0.0262 0.8710
H ×8 at 0.0904 0.8699 0.9545
H ×8 at 0.1966 0.9288 0.9767
H ×8 at 0.0762 0.9698 0.9886
H ×8 at 0.9812 0.8768 0.8225
H ×8 at 0.9437 0.9785 0.8353
H ×8 at 0.9945 0.9461 0.7382
H ×8 at 0.1777 0.8345 0.7925
H ×8 at 0.2043 0.9130 0.7202
H ×8 at 0.2786 0.9006 0.8114
C ×8 at 0.3658 0.1984 0.9219
C ×8 at 0.2445 0.1163 0.0406
C ×8 at 0.3769 0.0299 0.9326
C ×8 at 0.1218 0.9298 0.9504
C ×8 at 0.9981 0.9388 0.8063
C ×8 at 0.2034 0.8960 0.7864
Volume 446.2 Å³ per formula unit, formation energy -0.129 eV/atom

### Ru4Al3B2
Space group P4/mmm (No. 123), 18 atoms in the conventional cell
Cell: a = 8.472 Å, c = 2.922 Å
Al ×1 at 0.5000 0.5000 0.5000
Al ×1 at 0.0000 0.0000 0.5000
Al ×4 at 0.5000 0.1536 0.5000
B ×4 at 0.1944 0.1944 0.5000
Ru ×4 at 0.6760 0.6760 0.0000
Ru ×4 at 0.0000 0.7454 0.0000
Volume 104.9 Å³ per formula unit, formation energy -0.570 eV/atom

### FeRh2Se4
Space group C2/m (No. 12), 14 atoms in the conventional cell
Cell: a = 12.662 Å, b = 3.687 Å, c = 6.429 Å, β = 120.22 °
Fe ×2 at 0.0000 0.0000 0.5000
Rh ×4 at 0.7436 0.0000 0.2528
Se ×4 at 0.6331 0.0000 0.8013
Se ×4 at 0.8697 0.0000 0.6988
Volume 129.7 Å³ per formula unit, formation energy -0.420 eV/atom

### Mn5Si2Ge
Space group Amm2 (No. 38), 32 atoms in the conventional cell
Cell: a = 4.889 Å, b = 12.145 Å, c = 7.010 Å
Mn ×8 at 0.2532 0.3350 0.9987
Mn ×4 at 0.0000 0.3822 0.6242
Mn ×2 at 0.0000 0.0000 0.7543
Mn ×4 at 0.5000 0.1198 0.8795
Mn ×2 at 0.5000 0.5000 0.7436
Si ×2 at 0.0000 0.5000 0.9018
Si ×4 at 0.5000 0.3009 0.6980
Si ×2 at 0.5000 0.0000 0.6005
Ge ×4 at 0.0000 0.1994 0.8014
Volume 104.1 Å³ per formula unit, formation energy -0.274 eV/atom

### DyRu4B4
Space group I4_1/acd (No. 142), 72 atoms in the conventional cell, origin choice 2
Cell: a = 7.415 Å, c = 14.993 Å
Dy ×8 at 0.0000 0.2500 0.1250
B ×32 at 0.8326 0.3907 0.9564
Ru ×32 at 0.8846 0.6011 0.0633
Volume 103.1 Å³ per formula unit, formation energy -0.468 eV/atom
Same arrangement of atoms: ErRu4B4, PrRu4B4, LuRu4B4, YbRu4B4

### CuScSe2
Space group P2_1/c (No. 14), 32 atoms in the conventional cell
Cell: a = 9.225 Å, b = 7.712 Å, c = 12.689 Å, β = 133.38 °
Sc ×4 at 0.0046 0.4984 0.7441
Sc ×4 at 0.5021 0.2569 0.9953
Cu ×4 at 0.3347 0.4980 0.7265
Cu ×4 at 0.8315 0.2505 0.9733
Se ×4 at 0.6730 0.5090 0.9645
Se ×4 at 0.1691 0.2413 0.7109
Se ×4 at 0.6624 0.9950 0.9626
Se ×4 at 0.1681 0.7575 0.7173
Volume 82.0 Å³ per formula unit, formation energy -1.338 eV/atom